Crystal structures (calculated, machine-learned potential, ±5 kJ/mol per atom)

Y2CdTl
Space group Fm-3m (No. 225), 16 atoms in the conventional cell
Cell: a = 7.437 Å
Y ×8; neighbours 4 Cd at 3.22 Å, 4 Tl at 3.22 Å, 6 Y at 3.72 Å
Tl ×4; neighbours 8 Y at 3.22 Å
Cd ×4; neighbours 8 Y at 3.22 Å
Volume 102.8 Å³ per formula unit, formation energy -185 kJ/mol
Same arrangement of atoms: MgY2Cd, K2HgTe, Gd2CdAl, Lu2TcGa

---

YbCdTl
Space group P-6m2 (No. 187), 3 atoms in the conventional cell
Cell: a = 4.953 Å, c = 3.602 Å
Yb ×1; neighbours 6 Cd at 3.38 Å, 6 Tl at 3.38 Å, 2 Yb at 3.60 Å
Tl ×1; neighbours 3 Cd at 2.86 Å, 6 Yb at 3.38 Å, 2 Tl at 3.60 Å
Cd ×1; neighbours 3 Tl at 2.86 Å, 6 Yb at 3.38 Å
Volume 76.5 Å³ per formula unit, formation energy -119 kJ/mol

---

Yb2CdTl
Space group Fm-3m (No. 225), 16 atoms in the conventional cell
Cell: a = 7.585 Å
Yb ×8; neighbours 4 Cd at 3.28 Å, 4 Tl at 3.28 Å, 6 Yb at 3.79 Å
Tl ×4; neighbours 8 Yb at 3.28 Å
Cd ×4; neighbours 8 Yb at 3.28 Å
Volume 109.1 Å³ per formula unit, formation energy -174 kJ/mol
Same arrangement of atoms: Er2PdAu, MgPm2Al, LiYb2Hg, LiAc2Sn


Crystal structure (±1.5 kcal/mol per atom)

### UCd
Space group R3m (No. 160), 6 atoms in the conventional cell
Cell: a = 2.930 Å, c = 18.366 Å
U ×3 at 0.3333 0.6667 0.9773; neighbours 6 U at 2.93 Å, 4 Cd at 3.26–3.32 Å
Cd ×3 at 0.3333 0.6667 0.7997; neighbours 6 Cd at 2.93 Å, 4 U at 3.26–3.32 Å
Volume 45.5 Å³ per formula unit, formation energy 12 kcal/mol